Crystal structure (calculated, ±0.7 kcal/mol per atom)

Al3NO3
Space group Pnma (No. 62), 28 atoms in the conventional cell
Cell: a = 5.642 Å, b = 5.593 Å, c = 7.968 Å
Al ×4 at 0.0063 0.7500 0.3819; neighbours 1 N at 1.81 Å, 3 O at 1.83 Å
Al ×4 at 0.7499 0.7500 0.7567; neighbours 1 N at 1.88 Å, 5 O at 1.93–1.95 Å
Al ×4 at 0.0000 0.0000 0.0000; neighbours 2 N at 1.90 Å, 4 O at 1.95 Å
N ×4 at 0.7724 0.7500 0.9918; neighbours 4 Al at 1.81–1.90 Å
O ×8 at 0.0017 0.9865 0.7541; neighbours 4 Al at 1.83–1.96 Å
O ×4 at 0.2401 0.7500 0.9878; neighbours 4 Al at 1.83–1.95 Å
Volume 62.9 Å³ per formula unit, formation energy -469 kcal/mol